FeSbCl8O8 polymorphs (computed, ±7 meV/atom)

1) P1, 406.1 Å³ per formula unit, relative energy 0 meV/atom; a = 6.919 Å, b = 7.253 Å, c = 8.932 Å, α = 96.1 °, β = 99.1 °, γ = 111.3 °
   Fe: 4 Cl at 2.16–2.50 Å, 2 O at 2.29–2.37 Å
   Sb: 6 Cl at 2.31–2.49 Å
   Cl: 0 to 1 Fe at 2.16–2.50 Å, 0 to 1 Sb at 2.31–2.49 Å
   O: 1 O at 1.20 Å, 0 to 1 Fe at 2.29–2.37 Å
2) P1, 398.0 Å³ per formula unit, relative energy 375 meV/atom; a = 6.272 Å, b = 7.066 Å, c = 9.344 Å, α = 89.5 °, β = 81.6 °, γ = 76.4 °
   Fe: 2 O at 1.59 Å, 2 Cl at 2.08 Å
   Sb: 6 Cl at 2.33–2.40 Å
   Cl: 0 to 1 Fe at 2.08 Å, 0 to 1 Sb at 2.33–2.40 Å
   O: 0 to 1 Fe at 1.59 Å, 0 to 1 O at 1.21 Å

Lowest-energy products of mixtures of solids, 0 K

SbCl3 + HgCl2: no products of lower energy found

TaBr5 + NbBr5: no products of lower energy found

SrBr2 + Zr: no products of lower energy found

ThCl4 + Ta: no products of lower energy found

UO3 + Ga2O3: no products of lower energy found

DyN + Be3N2: no products of lower energy found

US3 + Rb2S -> 2 RbS + US2
Formation energies (kcal/mol): US3 -131.2; Rb2S -83.8; RbS -51.6; US2 -126.7.
ΔE = 2×(-51.6) + 1×(-126.7) − 1×(-131.2) − 1×(-83.8) ≈ -15 ± 4 kcal/mol

MgI2 + NdI3: no products of lower energy found

Crystal structures (±0.04 eV per atom)

SbSCl9
Space group R-3m (No. 166), 66 atoms in the conventional cell
Cell: a = 10.443 Å, c = 18.273 Å
Sb ×3 at 0.6667 0.3333 0.8333
Sb ×3 at 0.3333 0.6667 0.6667
S ×6 at 0.6667 0.3333 0.0441
Cl ×18 at 0.4404 0.8807 0.5922
Cl ×18 at 0.7742 0.2258 0.9074
Cl ×18 at 0.7655 0.2345 0.5766
Volume 287.6 Å³ per formula unit, formation energy -6.63 eV per formula unit

---

NSe2O6
Space group P2_12_12_1 (No. 19), 36 atoms in the conventional cell
Cell: a = 5.095 Å, b = 6.380 Å, c = 16.853 Å
Se ×4 at 0.2412 0.1470 0.0988
Se ×4 at 0.2840 0.4299 0.7727
N ×4 at 0.7549 0.6072 0.1437
O ×4 at 0.2535 0.9184 0.9198
O ×4 at 0.9715 0.1628 0.0461
O ×4 at 0.4173 0.9394 0.0815
O ×4 at 0.3552 0.3982 0.6767
O ×4 at 0.1338 0.1264 0.1971
O ×4 at 0.1331 0.2150 0.8007
Volume 136.9 Å³ per formula unit, formation energy -2.80 eV per formula unit

---

Li3Nb7O19
Space group P2_1 (No. 4), 58 atoms in the conventional cell
Cell: a = 6.169 Å, b = 20.066 Å, c = 6.178 Å, β = 119.89 °
Li ×2 at 0.0469 0.0333 0.0966
Li ×2 at 0.6025 0.9564 0.1225
Li ×2 at 0.3813 0.5408 0.4598
Nb ×2 at 0.2822 0.3525 0.4607
Nb ×2 at 0.2907 0.1615 0.4502
Nb ×2 at 0.0125 0.3516 0.8282
Nb ×2 at 0.0301 0.1612 0.8199
Nb ×2 at 0.0714 0.9988 0.5600
Nb ×2 at 0.3511 0.8338 0.8025
Nb ×2 at 0.3419 0.6415 0.8157
O ×2 at 0.2354 0.4448 0.4696
O ×2 at 0.2540 0.0532 0.4575
O ×2 at 0.2905 0.2503 0.4174
O ×2 at 0.0927 0.8478 0.9181
O ×2 at 0.0943 0.6448 0.9332
O ×2 at 0.0548 0.2503 0.8625
O ×2 at 0.3493 0.8467 0.4265
O ×2 at 0.3443 0.6453 0.4327
O ×2 at 0.0297 0.4450 0.7714
O ×2 at 0.0179 0.0534 0.7756
O ×2 at 0.0106 0.8303 0.5018
O ×2 at 0.0165 0.6664 0.5203
O ×2 at 0.3215 0.3618 0.1615
O ×2 at 0.3182 0.1344 0.1515
O ×2 at 0.3141 0.9438 0.7814
O ×2 at 0.2884 0.5509 0.7453
O ×2 at 0.3872 0.7458 0.8134
O ×2 at 0.4046 0.3516 0.8296
O ×2 at 0.3958 0.1519 0.8195
Volume 331.5 Å³ per formula unit, formation energy -80.29 eV per formula unit

---

Li2Fe2V3O12
Space group Pc (No. 7), 76 atoms in the conventional cell
Cell: a = 9.012 Å, b = 8.902 Å, c = 15.344 Å, β = 125.94 °
Li ×2 at 0.5287 0.5316 0.3115
Li ×2 at 0.0911 0.0233 0.3103
Li ×2 at 0.4652 0.0275 0.1894
Li ×2 at 0.9147 0.5225 0.1928
V ×2 at 0.9651 0.4922 0.5009
V ×2 at 0.0277 0.0004 0.4970
V ×2 at 0.4599 0.8645 0.3594
V ×2 at 0.2594 0.3528 0.3567
V ×2 at 0.5445 0.3568 0.1488
V ×2 at 0.7463 0.8507 0.1391
Fe ×2 at 0.6356 0.2246 0.3820
Fe ×2 at 0.1327 0.7196 0.3838
Fe ×2 at 0.8700 0.2243 0.1191
Fe ×2 at 0.3700 0.7265 0.1203
O ×2 at 0.6280 0.8135 0.4843
O ×2 at 0.3343 0.3060 0.4814
O ×2 at 0.0024 0.6126 0.4323
O ×2 at 0.8435 0.1276 0.4262
O ×2 at 0.7488 0.4042 0.4019
O ×2 at 0.0492 0.9143 0.4054
O ×2 at 0.4327 0.3476 0.3352
O ×2 at 0.2518 0.8554 0.3391
O ×2 at 0.4935 0.0478 0.3331
O ×2 at 0.1709 0.5297 0.3278
O ×2 at 0.0941 0.2265 0.2710
O ×2 at 0.4605 0.7401 0.2744
O ×2 at 0.5630 0.2234 0.2396
O ×2 at 0.8991 0.7231 0.2296
O ×2 at 0.8490 0.0193 0.1693
O ×2 at 0.5051 0.5312 0.1750
O ×2 at 0.5705 0.8655 0.1516
O ×2 at 0.7477 0.3571 0.1630
O ×2 at 0.2349 0.9172 0.0909
O ×2 at 0.9364 0.4183 0.0890
O ×2 at 0.1373 0.6294 0.0702
O ×2 at 0.9900 0.1268 0.0608
O ×2 at 0.6780 0.7869 0.0114
O ×2 at 0.3682 0.2988 0.0266
Volume 249.2 Å³ per formula unit, formation energy -39.77 eV per formula unit

---

MgCo2V2O8
Space group Pm (No. 6), 13 atoms in the conventional cell
Cell: a = 5.058 Å, b = 6.259 Å, c = 5.219 Å, β = 112.67 °
Mg ×1 at 0.4208 0.0000 0.8399
V ×1 at 0.6637 0.0000 0.3781
V ×1 at 0.3547 0.5000 0.6371
Co ×2 at 0.0067 0.7396 0.0100
O ×2 at 0.7630 0.7932 0.2371
O ×1 at 0.7654 0.0000 0.7490
O ×1 at 0.7224 0.5000 0.7827
O ×1 at 0.2868 0.0000 0.1928
O ×1 at 0.2300 0.5000 0.2790
O ×2 at 0.2334 0.7237 0.7486
Volume 152.5 Å³ per formula unit, formation energy -27.74 eV per formula unit

---

CdCl6
Space group P1 (No. 1), 7 atoms in the conventional cell
Cell: a = 3.805 Å, b = 3.806 Å, c = 22.211 Å, α = 89.01 °, β = 86.61 °, γ = 60.53 °
Cd ×1 at 0.0077 0.0877 0.8103
Cl ×1 at 0.8532 0.8997 0.2825
Cl ×1 at 0.3665 0.4155 0.7462
Cl ×1 at 0.3340 0.2525 0.0024
Cl ×1 at 0.6546 0.0757 0.2006
Cl ×1 at 0.6479 0.7614 0.8743
Cl ×1 at 0.1361 0.5076 0.0838
Volume 279.5 Å³ per formula unit, formation energy -4.54 eV per formula unit

---

Fe4O5F3
Space group P1 (No. 1), 24 atoms in the conventional cell
Cell: a = 4.621 Å, b = 5.915 Å, c = 9.252 Å, α = 89.98 °, β = 86.32 °, γ = 89.80 °
Fe ×1 at 0.0051 0.0009 0.9943
Fe ×1 at 0.9741 0.5009 0.0097
Fe ×1 at 0.0185 0.9920 0.5055
Fe ×1 at 0.0073 0.5063 0.5089
Fe ×1 at 0.5522 0.2402 0.7633
Fe ×1 at 0.4874 0.7581 0.7286
Fe ×1 at 0.5022 0.2487 0.2541
Fe ×1 at 0.4558 0.7520 0.2331
O ×1 at 0.2026 0.7476 0.5910
O ×1 at 0.1712 0.7523 0.0923
O ×1 at 0.3029 0.9990 0.8472
O ×1 at 0.3071 0.0139 0.3458
O ×1 at 0.3019 0.4846 0.3466
O ×1 at 0.7102 0.0008 0.6477
O ×1 at 0.6985 0.4972 0.6541
O ×1 at 0.6912 0.0139 0.1534
O ×1 at 0.6829 0.4904 0.1590
O ×1 at 0.8177 0.2504 0.9089
F ×1 at 0.2042 0.2505 0.6023
F ×1 at 0.2019 0.2548 0.0968
F ×1 at 0.2973 0.5003 0.8509
F ×1 at 0.8092 0.7502 0.3986
F ×1 at 0.7851 0.7455 0.9002
F ×1 at 0.8135 0.2494 0.4078
Volume 126.2 Å³ per formula unit, formation energy -22.30 eV per formula unit

---

Cs2UBr6
Space group I4/mmm (No. 139), 18 atoms in the conventional cell
Cell: a = 7.766 Å, c = 10.933 Å
Cs ×4 at 0.0000 0.5000 0.2500
U ×2 at 0.0000 0.0000 0.0000
Br ×8 at 0.2515 0.2515 0.0000
Br ×4 at 0.5000 0.5000 0.2475
Volume 329.6 Å³ per formula unit, formation energy -17.46 eV per formula unit
Same arrangement of atoms: K2RuBr6, Cs2NpBr6, K2MoCl6, Tl2MoCl6

SbSCl9 polymorphs (±7 kJ/mol)

A) R-3m, 287.6 Å³ per formula unit, relative energy 0.1 kJ/mol
   Sb: 6 Cl at 2.37 Å
   S: 3 Cl at 1.98 Å
   Cl: 0 to 1 Sb at 2.37 Å, 0 to 1 S at 1.98 Å
B) C2/m, 310.2 Å³ per formula unit, relative energy 0.0 kJ/mol
   Sb: 6 Cl at 2.34–2.39 Å
   S: 3 Cl at 1.97 Å
   Cl: 0 to 1 S at 1.97 Å, 0 to 1 Sb at 2.34–2.39 Å

Lowest-energy products of mixtures of solids, 0 K

SbCl3 + PmCl3: no products of lower energy found
PmN + AcN: no products of lower energy found
Rh2S3 + SrS: no products of lower energy found
Bi2O3 + Tm2O3: no products of lower energy found
TlF + EuF3: no products of lower energy found
WSe2 + Fe: no products of lower energy found
YI3 + EuI2: no products of lower energy found
Bi2Te3 + 3 Pd → PdTe + 2 PdBiTe   -210 ± 30 kJ/mol
MgTe + Ti: no products of lower energy found
2 CuCl2 + Th → 2 Cu + ThCl4   -765 ± 13 kJ/mol

Coordination of Sb by Cl alone, 144 crystal sites

- 6: share 74%
- 4: share 14%
- 5: share 7%
- 3: share 6%